## Crystal structures (computed, machine-learned potential, ±0.03 eV/atom)

### Ho2P4O13
Space group P2_1/c (No. 14), 76 atoms in the conventional cell
Cell: a = 9.196 Å, b = 8.659 Å, c = 13.913 Å, β = 108.87 °
Ho ×4 at 0.4713 0.0179 0.2757
Ho ×4 at 0.0577 0.9770 0.2783
P ×4 at 0.2900 0.7754 0.0576
P ×4 at 0.2269 0.2635 0.1668
P ×4 at 0.2740 0.6987 0.3445
P ×4 at 0.9596 0.7643 0.0477
O ×4 at 0.3842 0.6317 0.0829
O ×4 at 0.3243 0.8953 0.1377
O ×4 at 0.3949 0.2957 0.1821
O ×4 at 0.3657 0.5919 0.3032
O ×4 at 0.3098 0.6469 0.4603
O ×4 at 0.1139 0.7272 0.0223
O ×4 at 0.2297 0.1357 0.2431
O ×4 at 0.3107 0.8712 0.3441
O ×4 at 0.1539 0.1829 0.0584
O ×4 at 0.1319 0.4003 0.1711
O ×4 at 0.9837 0.9005 0.1163
O ×4 at 0.0999 0.6889 0.2938
O ×4 at 0.0977 0.1198 0.4198
Volume 262.1 Å³ per formula unit, formation energy −3.005 eV/atom

### HoP5O14
Space group C2/c (No. 15), 160 atoms in the conventional cell
Cell: a = 12.838 Å, b = 12.714 Å, c = 12.372 Å, β = 91.29 °
Ho ×4 at 0.0000 0.4791 0.7500
Ho ×4 at 0.0000 0.0303 0.7500
P ×8 at 0.1468 0.4657 0.4986
P ×8 at 0.8509 0.6681 0.8979
P ×8 at 0.9753 0.8479 0.9675
P ×8 at 0.3181 0.3620 0.6087
P ×8 at 0.1782 0.2503 0.7599
O ×8 at 0.1142 0.4626 0.3847
O ×8 at 0.0766 0.4345 0.5858
O ×8 at 0.9111 0.6287 0.8080
O ×8 at 0.9756 0.8990 0.0736
O ×8 at 0.9390 0.9018 0.8677
O ×8 at 0.1301 0.1489 0.7321
O ×8 at 0.6526 0.4503 0.8220
O ×8 at 0.2588 0.7287 0.1643
O ×8 at 0.7559 0.2624 0.3641
O ×8 at 0.0909 0.1991 0.4448
O ×8 at 0.2509 0.6044 0.0075
O ×8 at 0.9134 0.2611 0.4797
O ×8 at 0.1949 0.4184 0.0271
O ×8 at 0.1157 0.6562 0.2829
Volume 252.3 Å³ per formula unit, formation energy −2.668 eV/atom

### HoP2O2
Space group Fdd2 (No. 43), 80 atoms in the conventional cell
Cell: a = 14.058 Å, b = 15.567 Å, c = 6.318 Å
Ho ×16 at 0.5114 0.8207 0.9162
P ×16 at 0.5652 0.0436 0.5814
P ×16 at 0.3989 0.0089 0.8955
O ×16 at 0.6570 0.0127 0.4435
O ×16 at 0.4101 0.9201 0.0378
Volume 86.4 Å³ per formula unit, formation energy −1.850 eV/atom

### RbHoP2O7
Space group P2_1/c (No. 14), 44 atoms in the conventional cell
Cell: a = 7.644 Å, b = 10.937 Å, c = 8.637 Å, β = 105.53 °
Rb ×4 at 0.8121 0.8216 0.4379
Ho ×4 at 0.7680 0.4046 0.2491
P ×4 at 0.5598 0.1411 0.3128
P ×4 at 0.8698 0.1022 0.1863
O ×4 at 0.3724 0.0845 0.2660
O ×4 at 0.9256 0.2286 0.2549
O ×4 at 0.5488 0.2763 0.2736
O ×4 at 0.6661 0.1107 0.4823
O ×4 at 0.8647 0.4067 0.5119
O ×4 at 0.6662 0.0763 0.1967
O ×4 at 0.0128 0.5037 0.2127
Volume 173.9 Å³ per formula unit, formation energy −3.023 eV/atom